# Relaxed crystal structures (computed, machine-learned potential, ±5 kJ/mol per atom)

### LaRhSn2
Space group Cmcm (No. 63), 32 atoms in the conventional cell
Cell: a = 4.611 Å, b = 17.024 Å, c = 9.591 Å
La ×4 at 0.0000 0.5000 0.0000; neighbours 4 Rh at 3.40 Å, 10 Sn at 3.48–3.67 Å, 6 La at 4.22–4.80 Å
La ×4 at 0.5000 0.2037 0.7500; neighbours 9 Sn at 3.20–3.48 Å, 6 Rh at 3.43–3.52 Å, 4 La at 4.22–4.61 Å
Sn ×4 at 0.0000 0.0917 0.2500; neighbours 2 Rh at 2.62 Å, 5 Sn at 2.80–3.31 Å, 5 La at 3.48–3.67 Å
Sn ×4 at 0.0000 0.0730 0.7500; neighbours 2 Rh at 2.67 Å, 1 Sn at 2.80 Å, 6 La at 3.20–3.55 Å
Sn ×8 at 0.0000 0.3023 0.9098; neighbours 3 Rh at 2.62–2.77 Å, 5 Sn at 3.07–3.39 Å, 4 La at 3.24–3.48 Å
Rh ×8 at 0.5000 0.3529 0.0044; neighbours 5 Sn at 2.62–2.77 Å, 5 La at 3.40–3.52 Å
Volume 94.1 Å³ per formula unit, formation energy -340 kJ/mol

### La2Rh3Sn5
Space group Ibam (No. 72), 40 atoms in the conventional cell
Cell: a = 10.784 Å, b = 12.826 Å, c = 6.369 Å
La ×8 at 0.2708 0.1423 0.0000; neighbours 10 Sn at 3.17–3.52 Å, 7 Rh at 3.32–3.86 Å, 4 La at 4.24–4.84 Å
Sn ×8 at 0.1665 0.9114 0.0000; neighbours 3 Rh at 2.55–2.66 Å, 2 Sn at 2.95 Å, 4 La at 3.17–3.52 Å
Sn ×4 at 0.0000 0.5000 0.7500; neighbours 4 Rh at 2.65 Å, 2 Sn at 3.18 Å, 4 La at 3.46 Å
Sn ×8 at 0.0000 0.2228 0.7500; neighbours 3 Rh at 2.63–2.86 Å, 4 Sn at 2.95–3.18 Å, 4 La at 3.41–3.48 Å
Rh ×8 at 0.1048 0.6401 0.5000; neighbours 5 Sn at 2.55–2.65 Å, 5 La at 3.32–3.86 Å
Rh ×4 at 0.0000 0.0000 0.2500; neighbours 6 Sn at 2.66–2.86 Å, 2 Rh at 3.18 Å, 4 La at 3.79 Å
Volume 220.2 Å³ per formula unit, formation energy -803 kJ/mol

### La7Ru3
Space group Pnma (No. 62), 40 atoms in the conventional cell
Cell: a = 7.393 Å, b = 23.544 Å, c = 6.713 Å
La ×8 at 0.8032 0.6749 0.3220; neighbours 4 Ru at 3.01–3.06 Å, 11 La at 3.54–5.12 Å
La ×8 at 0.8245 0.5235 0.3228; neighbours 3 Ru at 2.87–3.20 Å, 13 La at 3.57–5.17 Å
La ×4 at 0.6647 0.7500 0.8605; neighbours 5 Ru at 2.74–4.27 Å, 12 La at 3.71–4.15 Å
La ×8 at 0.9410 0.6142 0.8557; neighbours 4 Ru at 2.78–4.30 Å, 12 La at 3.59–4.25 Å
Ru ×4 at 0.5019 0.7500 0.4700; neighbours 9 La at 2.74–4.27 Å
Ru ×8 at 0.6060 0.5967 0.0331; neighbours 9 La at 2.78–4.30 Å
Volume 292.1 Å³ per formula unit, formation energy -155 kJ/mol

### La3Ru
Space group Immm (No. 71), 8 atoms in the conventional cell
Cell: a = 3.849 Å, b = 5.725 Å, c = 10.887 Å
La ×4 at 0.5000 0.5000 0.1906; neighbours 2 Ru at 2.83 Å, 11 La at 3.54–4.15 Å
La ×2 at 0.0000 0.5000 0.5000; neighbours 4 Ru at 3.45 Å, 10 La at 3.54–3.88 Å
Ru ×2 at 0.0000 0.5000 0.0000; neighbours 8 La at 2.83–3.45 Å
Volume 119.9 Å³ per formula unit, formation energy -8 kJ/mol

### LaRu4Sb12
Space group Im-3 (No. 204), 34 atoms in the conventional cell
Cell: a = 9.250 Å
La ×2 at 0.5000 0.5000 0.5000; neighbours 12 Sb at 3.48 Å, 8 Ru at 4.01 Å
Sb ×24 at 0.8415 0.3424 0.5000; neighbours 2 Ru at 2.61 Å, 2 Sb at 2.92–2.93 Å, 1 La at 3.48 Å
Ru ×8 at 0.2500 0.7500 0.2500; neighbours 6 Sb at 2.61 Å, 2 La at 4.01 Å
Volume 395.8 Å³ per formula unit, formation energy -704 kJ/mol
Same arrangement of atoms: YbOs4Sb12, SrRu4Sb12, BaPt4Ge12, NdPt4Ge12

### LaRu4Sn6
Space group I-42m (No. 121), 22 atoms in the conventional cell
Cell: a = 6.883 Å, c = 9.723 Å
La ×2 at 0.0000 0.0000 0.5000; neighbours 8 Ru at 3.31–4.40 Å, 12 Sn at 3.37–3.69 Å
Sn ×8 at 0.1801 0.8199 0.7963; neighbours 4 Ru at 2.56–2.76 Å, 2 Sn at 3.21 Å, 2 La at 3.37–3.69 Å
Sn ×4 at 0.5000 0.0000 0.5000; neighbours 4 Ru at 2.67 Å, 4 Sn at 3.21 Å, 2 La at 3.44 Å
Ru ×8 at 0.8309 0.1691 0.0800; neighbours 6 Sn at 2.56–2.76 Å, 3 Ru at 2.80–3.29 Å, 2 La at 3.31–4.40 Å
Volume 230.3 Å³ per formula unit, formation energy -444 kJ/mol

---

# Relaxed crystal structures (±0.03 eV per atom)

La3S4
Space group I-43d (No. 220), 28 atoms in the conventional cell
Cell: a = 8.670 Å
La ×12 at 0.5000 0.2500 0.6250
S ×16 at 0.3260 0.3260 0.3260
Volume 162.9 Å³ per formula unit, formation energy -17.04 eV per formula unit
Same arrangement of atoms: Eu3S4, Nd3S4, Np3Se4, Ce3Se4

LaS2
Space group Pnma (No. 62), 24 atoms in the conventional cell
Cell: a = 8.094 Å, b = 16.299 Å, c = 4.115 Å
La ×8 at 0.1295 0.3878 0.2190
S ×8 at 0.3748 0.4329 0.7402
S ×4 at 0.3919 0.2500 0.1420
S ×4 at 0.0991 0.2500 0.6666
Volume 67.9 Å³ per formula unit, formation energy -6.44 eV per formula unit

La5S7
Space group Cmm2 (No. 35), 48 atoms in the conventional cell
Cell: a = 15.581 Å, b = 15.753 Å, c = 5.206 Å
La ×4 at 0.0000 0.8472 0.5415
La ×4 at 0.1388 0.5000 0.5412
La ×4 at 0.6702 0.5000 0.0443
La ×4 at 0.0000 0.3317 0.0357
La ×4 at 0.7500 0.7500 0.8323
S ×8 at 0.8984 0.1667 0.0346
S ×8 at 0.8226 0.5969 0.0361
S ×8 at 0.1020 0.3120 0.5386
S ×4 at 0.6140 0.5000 0.5424
Volume 319.4 Å³ per formula unit, formation energy -26.35 eV per formula unit